# Coordination of Tb by F alone, 51 crystal sites (calculated, from a machine-learned potential)

| neighbours | share |
| --- | --- |
| 4 | 4% |
| 6 | 14% |
| 7 | 4% |
| 8 | 65% |
| 9 | 12% |
| other | 2% |

* * *

# Lowest-energy products of mixtures of solids, 0 K

TbF3 + ZnF2: no products of lower energy found
3 ReS2 + 4 Ho → 3 Re + 2 Ho2S3   -425 ± 10 kcal/mol
WCl4 + EuCl2: no products of lower energy found
Sr3N2 + 2 Dy → 3 Sr + 2 DyN   -104 ± 14 kcal/mol

* * *

TbF3 + Pd: no products of lower energy found

NaCl + Ru: no products of lower energy found

3 WSe2 + 4 Nd → 3 W + 2 Nd2Se3
Formation energies (eV): WSe2 -1.91; Nd 0.00; W 0.00; Nd2Se3 -11.03.
ΔE = 3×(0.00) + 2×(-11.03) − 3×(-1.91) − 4×(0.00) = -16.33 ± 0.5 eV

* * *

TbF3 + FeF3: no products of lower energy found
AlF3 + 3 RbF ⟶ Rb3AlF6   -31 ± 1.7 kcal/mol
4 MgS + 3 P2S5 ⟶ P2S7 + 4 MgPS3   -51 ± 15 kcal/mol
2 DyBr3 + Ho ⟶ 2 DyBr2 + HoBr2   -22 ± 4 kcal/mol
SiBr4 + TbBr3: no products of lower energy found
4 Pr2Te3 + U ⟶ 2 Pr3Te4 + Pr2UTe4   -12 ± 19 kcal/mol
2 KBr + CeBr3 ⟶ K2CeBr5   -6 ± 1.3 kcal/mol
Cs2O + H2O ⟶ 2 CsHO   -47 ± 4 kcal/mol

* * *

# TbFe2 polymorphs (±0.5 kcal/mol)

A) Fd-3m, 48.8 Å³ per formula unit, energy above the lowest 0.0 kcal/mol; a = 7.310 Å; origin choice 2
   Tb (0.375, 0.375, 0.875): 12 Fe at 3.03 Å, 4 Tb at 3.17 Å
   Fe (0.000, 0.750, 0.250): 6 Fe at 2.58 Å, 6 Tb at 3.03 Å
B) P6_3/mmc, 49.1 Å³ per formula unit, energy above the lowest 1.1 kcal/mol; a = 5.182 Å, c = 8.452 Å
   Tb (0.333, 0.667, 0.438): 12 Fe at 3.04 Å, 4 Tb at 3.17 Å
   Fe (0.000, 0.000, 0.500): 6 Fe at 2.58 Å, 6 Tb at 3.04 Å
   Fe (0.835, 0.165, 0.250): 6 Fe at 2.56–2.62 Å, 6 Tb at 3.04 Å

* * *

# TbNiGa3 polymorphs (±0.8 kcal/mol)

A) I-4m2, 85.0 Å³ per formula unit, relative energy 6.8 kcal/mol
   Tb: 12 Ga at 3.08–3.32 Å, 4 Ni at 3.32 Å, 4 Tb at 4.00 Å
   Ga: 3 Ga at 2.44–2.46 Å, 2 Ni at 2.46 Å, 4 Tb at 3.08 Å
   Ga: 4 Ga at 2.46 Å, 4 Ni at 2.83 Å, 4 Tb at 3.32 Å
   Ni: 8 Ga at 2.46–2.83 Å, 4 Tb at 3.32 Å
B) I4mm, 86.2 Å³ per formula unit, relative energy 0.0 kcal/mol
   Tb: 12 Ga at 3.03–3.29 Å, 5 Ni at 3.23–3.70 Å, 4 Tb at 4.11 Å
   Ga: 2 Ni at 2.35 Å, 6 Ga at 2.66–2.91 Å, 4 Tb at 3.26–3.29 Å
   Ga: 1 Ni at 2.27 Å, 4 Ga at 2.66 Å, 4 Tb at 3.03 Å
   Ni: 5 Ga at 2.27–2.35 Å, 5 Tb at 3.23–3.70 Å

* * *

# Crystal structures (±0.07 eV per atom)

Tb2Co3Ga9
Space group Cmcm (No. 63), 56 atoms in the conventional cell
Cell: a = 12.648 Å, b = 7.345 Å, c = 9.369 Å
Tb ×8 at 0.6646 0.1670 0.2500; neighbours 11 Ga at 2.96–3.01 Å, 6 Co at 3.36–3.39 Å, 3 Tb at 4.16–4.26 Å
Ga ×16 at 0.6668 0.1675 0.9287; neighbours 3 Co at 2.48–2.53 Å, 5 Ga at 2.71–2.80 Å, 3 Tb at 2.97–3.01 Å
Ga ×8 at 0.5000 0.6660 0.9417; neighbours 3 Co at 2.51–2.54 Å, 5 Ga at 2.67–2.78 Å, 2 Tb at 3.01 Å
Ga ×4 at 0.5000 0.1218 0.7500; neighbours 2 Co at 2.51 Å, 6 Ga at 2.71 Å, 2 Tb at 2.97 Å
Ga ×8 at 0.3933 0.5570 0.2500; neighbours 2 Co at 2.51 Å, 6 Ga at 2.70–2.78 Å, 2 Tb at 2.96–3.00 Å
Co ×4 at 0.5000 0.0000 0.0000; neighbours 8 Ga at 2.51–2.53 Å, 4 Tb at 3.37 Å
Co ×8 at 0.3289 0.5000 0.0000; neighbours 8 Ga at 2.48–2.54 Å, 4 Tb at 3.36–3.39 Å
Volume 217.6 Å³ per formula unit, formation energy -7.84 eV per formula unit

Li4Cu3Fe3Sb2O16
Space group Cm (No. 8), 56 atoms in the conventional cell
Cell: a = 10.116 Å, b = 5.858 Å, c = 9.508 Å, β = 90.41 °
Li ×2 at 0.6629 0.0000 0.9037; neighbours 4 O at 1.91–1.96 Å
Li ×2 at 0.0052 0.0000 0.9912; neighbours 4 O at 1.79–1.97 Å
Li ×2 at 0.0057 0.0000 0.4898; neighbours 4 O at 1.77–2.01 Å
Li ×2 at 0.3290 0.0000 0.4010; neighbours 4 O at 1.93–1.98 Å
Fe ×2 at 0.8311 0.0000 0.2122; neighbours 6 O at 1.92–2.05 Å
Fe ×4 at 0.4155 0.2448 0.7131; neighbours 6 O at 1.93–2.05 Å
Cu ×4 at 0.5859 0.2440 0.2139; neighbours 6 O at 1.93–2.05 Å
Cu ×2 at 0.1717 0.0000 0.7146; neighbours 6 O at 1.93–2.06 Å
Sb ×2 at 0.6658 0.0000 0.4867; neighbours 6 O at 1.96–2.03 Å
Sb ×2 at 0.3330 0.0000 0.9894; neighbours 6 O at 1.97–2.03 Å
O ×4 at 0.5833 0.2487 0.5950; neighbours 1 Li at 1.94 Å, 1 Sb at 1.97 Å, 1 Fe at 2.04 Å, 1 Cu at 2.06 Å
O ×2 at 0.5164 0.0000 0.3428; neighbours 1 Li at 1.98 Å, 2 Cu at 2.01 Å, 1 Sb at 2.03 Å
O ×2 at 0.6669 0.0000 0.1078; neighbours 1 Fe at 1.93 Å, 2 Cu at 1.94 Å, 1 Li at 1.94 Å
O ×2 at 0.0009 0.0000 0.3032; neighbours 1 Li at 1.77 Å, 1 Fe at 1.92 Å, 2 Cu at 1.93 Å
O ×2 at 0.0010 0.0000 0.8034; neighbours 1 Li at 1.79 Å, 2 Fe at 1.93 Å, 1 Cu at 1.93 Å
O ×4 at 0.7392 0.2238 0.3461; neighbours 1 Li at 1.93 Å, 1 Cu at 1.99 Å, 1 Sb at 2.02 Å, 1 Fe at 2.05 Å
O ×2 at 0.1670 0.0000 0.0974; neighbours 1 Li at 1.92 Å, 1 Sb at 1.98 Å, 2 Cu at 2.04 Å
O ×2 at 0.8329 0.0000 0.5931; neighbours 1 Sb at 1.96 Å, 1 Li at 2.01 Å, 2 Fe at 2.05 Å
O ×4 at 0.2569 0.2223 0.8463; neighbours 1 Li at 1.96 Å, 1 Cu at 2.00 Å, 1 Sb at 2.03 Å, 1 Fe at 2.05 Å
O ×2 at 0.3339 0.0000 0.6057; neighbours 2 Fe at 1.94 Å, 1 Li at 1.95 Å, 1 Cu at 1.95 Å
O ×4 at 0.4170 0.2512 0.0943; neighbours 1 Sb at 1.97 Å, 1 Li at 1.97 Å, 1 Fe at 2.04 Å, 1 Cu at 2.05 Å
O ×2 at 0.4809 0.0000 0.8485; neighbours 1 Li at 1.91 Å, 1 Sb at 2.02 Å, 2 Fe at 2.03 Å
Volume 281.7 Å³ per formula unit, formation energy -42.71 eV per formula unit

Zr2NiP
Space group P2_1/m (No. 11), 8 atoms in the conventional cell
Cell: a = 5.221 Å, b = 3.633 Å, c = 7.421 Å, β = 110.31 °
Zr ×2 at 0.2164 0.7500 0.9245; neighbours 4 P at 2.69–2.81 Å, 3 Ni at 2.71–2.87 Å, 10 Zr at 3.31–3.76 Å
Zr ×2 at 0.7193 0.7500 0.4297; neighbours 4 Ni at 2.66–2.80 Å, 3 P at 2.72–2.83 Å, 10 Zr at 3.30–3.76 Å
Ni ×2 at 0.1471 0.7500 0.2916; neighbours 2 P at 2.31 Å, 7 Zr at 2.66–2.87 Å
P ×2 at 0.6425 0.7500 0.7894; neighbours 2 Ni at 2.31 Å, 7 Zr at 2.69–2.83 Å
Volume 66.0 Å³ per formula unit, formation energy -4.32 eV per formula unit

Ba3Si2As4
Space group C2/c (No. 15), 36 atoms in the conventional cell
Cell: a = 9.530 Å, b = 17.412 Å, c = 7.675 Å, β = 122.50 °
Ba ×4 at 0.5000 0.5564 0.7500; neighbours 6 As at 3.25–3.35 Å, 2 Si at 3.80 Å, 9 Ba at 4.29–4.77 Å
Ba ×4 at 0.5000 0.9337 0.2500; neighbours 6 As at 3.27–3.48 Å, 9 Ba at 4.25–4.77 Å
Ba ×4 at 0.5000 0.6898 0.2500; neighbours 6 As at 3.23–3.52 Å, 2 Si at 3.79 Å, 8 Ba at 4.25–4.73 Å
Si ×8 at 0.1478 0.6811 0.3429; neighbours 3 As at 2.35–2.42 Å, 1 Si at 2.38 Å, 2 Ba at 3.79 Å
As ×8 at 0.2453 0.8020 0.2936; neighbours 2 Si at 2.41 Å, 4 Ba at 3.27–3.52 Å
As ×8 at 0.7602 0.5716 0.2462; neighbours 1 Si at 2.35 Å, 5 Ba at 3.23–3.35 Å
Volume 268.5 Å³ per formula unit, formation energy -8.63 eV per formula unit

U3H2O10
Space group P-1 (No. 2), 15 atoms in the conventional cell
Cell: a = 5.537 Å, b = 5.790 Å, c = 7.409 Å, α = 74.48 °, β = 71.95 °, γ = 73.67 °
U ×1 at 0.0000 0.0000 0.0000; neighbours 6 O at 1.85–2.34 Å
U ×2 at 0.5550 0.4382 0.7501; neighbours 7 O at 1.79–2.47 Å
H ×2 at 0.8788 0.2821 0.4069; neighbours 1 O at 0.97 Å
O ×2 at 0.9066 0.0666 0.7688; neighbours 2 U at 1.85–2.47 Å
O ×2 at 0.6902 0.3174 0.4525; neighbours 1 H at 0.97 Å, 2 U at 2.27–2.33 Å
O ×2 at 0.3026 0.6869 0.9604; neighbours 3 U at 2.11–2.38 Å
O ×2 at 0.6871 0.7604 0.1477; neighbours 2 U at 1.86–2.34 Å
O ×2 at 0.7888 0.6279 0.6582; neighbours 1 U at 1.79 Å
Volume 212.5 Å³ per formula unit, formation energy -42.11 eV per formula unit

RbNa2GaF6
Space group Fm-3m (No. 225), 40 atoms in the conventional cell
Cell: a = 8.827 Å
Rb ×4 at 0.0000 0.0000 0.0000; neighbours 6 F at 2.54 Å
Na ×8 at 0.2500 0.7500 0.2500
Ga ×4 at 0.0000 0.5000 0.0000; neighbours 6 F at 1.87 Å
F ×24 at 0.0000 0.0000 0.7123; neighbours 1 Ga at 1.87 Å, 1 Rb at 2.54 Å
Volume 172.0 Å³ per formula unit, formation energy -28.13 eV per formula unit

* * *

# TbGa3 polymorphs (±3 kJ/mol)

A) Pm-3m, 75.3 Å³ per formula unit, relative energy 4.5 kJ/mol; a = 4.223 Å
   Tb (0.500, 0.500, 0.500): 12 Ga at 2.99 Å, 6 Tb at 4.22 Å
   Ga (0.500, 0.000, 0.000): 4 Tb at 2.99 Å, 8 Ga at 2.99 Å

B) P6_3/mmc, 75.4 Å³ per formula unit, relative energy 0.0 kJ/mol; a = 6.221 Å, c = 4.501 Å
   Tb (0.333, 0.667, 0.750): 12 Ga at 3.01–3.12 Å, 8 Tb at 4.24–4.50 Å
   Ga (0.148, 0.297, 0.250): 6 Ga at 2.76 Å, 4 Tb at 3.01–3.12 Å